## Ba3G2N4 (Pnna), G = Ti, V, Cr, Mn and Fe (computed, ±0.05 eV per atom)

Ba3Ti2N4: a 6.279 Å; b 10.530 Å; c 10.212 Å; G–N distance 1.95 Å; formation energy -9.70 eV per formula unit. Ba3V2N4: a 6.151 Å; b 10.254 Å; c 10.114 Å; G–N distance 1.88 Å; formation energy -8.18 eV per formula unit. Ba3Cr2N4: a 6.108 Å; b 10.124 Å; c 10.002 Å; G–N distance 1.86 Å; formation energy -6.31 eV per formula unit. Ba3Mn2N4: a 6.141 Å; b 10.207 Å; c 10.002 Å; G–N distance 1.85 Å; formation energy -5.67 eV per formula unit. Ba3Fe2N4: a 6.226 Å; b 10.093 Å; c 10.013 Å; G–N distance 1.93 Å; formation energy -4.34 eV per formula unit.